Crystal structures (computed, machine-learned potential, ±0.05 eV/atom)

HoRhB4
Space group Pbam (No. 55), 24 atoms in the conventional cell
Cell: a = 5.930 Å, b = 11.497 Å, c = 3.514 Å
Ho ×4 at 0.3693 0.1491 0.5000; neighbours 14 B at 2.60–2.75 Å, 4 Rh at 2.95–3.11 Å, 5 Ho at 3.51–3.77 Å
B ×4 at 0.1129 0.0471 0.0000; neighbours 3 B at 1.72–1.75 Å, 4 Rh at 2.38–2.40 Å, 2 Ho at 2.60 Å
B ×4 at 0.1356 0.4688 0.0000; neighbours 3 B at 1.74–1.84 Å, 2 Rh at 2.32 Å, 4 Ho at 2.72 Å
B ×4 at 0.0230 0.1924 0.0000; neighbours 3 B at 1.75–1.87 Å, 2 Rh at 2.30 Å, 4 Ho at 2.69–2.75 Å
B ×4 at 0.2086 0.3135 0.0000; neighbours 3 B at 1.77–1.87 Å, 2 Rh at 2.24 Å, 4 Ho at 2.71–2.75 Å
Rh ×4 at 0.3585 0.4058 0.5000; neighbours 10 B at 2.24–2.40 Å, 3 Rh at 2.74–3.51 Å, 4 Ho at 2.95–3.11 Å
Volume 59.9 Å³ per formula unit, formation energy -0.664 eV/atom

---

HoRu2B2
Space group P1 (No. 1), 40 atoms in the conventional cell
Cell: a = 7.348 Å, b = 7.610 Å, c = 10.405 Å, α = 75.72 °, β = 72.02 °, γ = 84.47 °
Ho ×1 at 0.5325 0.1490 0.2096; neighbours 8 B at 2.69–3.29 Å, 9 Ru at 2.90–4.18 Å, 5 Ho at 3.42–4.32 Å
Ho ×1 at 0.7329 0.7193 0.2684; neighbours 5 B at 2.58–3.17 Å, 11 Ru at 2.67–4.19 Å, 4 Ho at 3.20–4.35 Å
Ho ×1 at 0.3114 0.3735 0.7967; neighbours 5 B at 2.53–2.70 Å, 11 Ru at 2.71–4.22 Å, 5 Ho at 3.34–4.45 Å
Ho ×1 at 0.0825 0.0422 0.2269; neighbours 3 B at 2.49–2.61 Å, 9 Ru at 2.70–3.46 Å, 5 Ho at 3.42–4.45 Å
Ho ×1 at 0.0012 0.1493 0.7232; neighbours 8 B at 2.43–3.10 Å, 9 Ru at 2.69–4.05 Å, 4 Ho at 3.25–4.06 Å
Ho ×1 at 0.3333 0.6179 0.2448; neighbours 3 B at 2.62–2.65 Å, 12 Ru at 2.85–4.18 Å, 5 Ho at 3.20–4.35 Å
Ho ×1 at 0.9328 0.6834 0.7297; neighbours 5 B at 2.59–2.99 Å, 12 Ru at 2.77–4.21 Å, 5 Ho at 3.59–4.18 Å
Ho ×1 at 0.3896 0.9109 0.7353; neighbours 7 B at 2.52–2.96 Å, 9 Ru at 2.84–3.97 Å, 5 Ho at 3.25–4.18 Å
B ×1 at 0.6782 0.8322 0.5515; neighbours 2 B at 1.77–1.81 Å, 3 Ru at 2.01–2.11 Å, 3 Ho at 2.52–3.17 Å
B ×1 at 0.5932 0.5857 0.7420; neighbours 4 Ru at 2.16–2.30 Å, 3 Ho at 2.59–2.76 Å
B ×1 at 0.7133 0.0643 0.9534; neighbours 2 B at 1.85–1.88 Å, 4 Ru at 2.15–2.20 Å, 2 Ho at 2.65–2.79 Å
B ×1 at 0.6358 0.1684 0.7730; neighbours 1 B at 1.75 Å, 4 Ru at 2.17–2.47 Å, 3 Ho at 2.57–2.96 Å
B ×1 at 0.9448 0.4005 0.9253; neighbours 1 B at 1.74 Å, 3 Ru at 2.11–2.14 Å, 3 Ho at 2.59–3.09 Å
B ×1 at 0.5720 0.8644 0.0636; neighbours 1 B at 1.85 Å, 3 Ru at 2.03–2.23 Å, 3 Ho at 2.65–2.88 Å
B ×1 at 0.6867 0.9367 0.8268; neighbours 2 B at 1.75–1.88 Å, 4 Ru at 2.19–2.63 Å, 3 Ho at 2.68–2.73 Å
B ×1 at 0.0610 0.5611 0.9629; neighbours 2 B at 1.74–2.01 Å, 4 Ru at 2.21–2.26 Å, 2 Ho at 2.68–2.79 Å
B ×1 at 0.7442 0.9787 0.3845; neighbours 3 B at 1.73–1.77 Å, 2 Ru at 2.22–2.32 Å, 3 Ho at 2.54–2.76 Å
B ×1 at 0.3349 0.0944 0.4959; neighbours 4 B at 1.70–1.80 Å, 2 Ru at 2.14–2.49 Å, 3 Ho at 2.67–2.91 Å
B ×1 at 0.5077 0.9163 0.4553; neighbours 3 B at 1.73–1.81 Å, 2 Ru at 2.09–2.18 Å, 3 Ho at 2.69–2.78 Å
B ×1 at 0.2584 0.3053 0.4244; neighbours 3 B at 1.71–1.85 Å, 3 Ru at 2.07–2.30 Å, 3 Ho at 2.62–3.10 Å
B ×1 at 0.1155 0.1192 0.4494; neighbours 2 B at 1.76–1.80 Å, 3 Ru at 2.07–2.27 Å, 3 Ho at 2.61–3.29 Å
B ×1 at 0.3217 0.2534 0.5886; neighbours 2 B at 1.70–1.85 Å, 2 Ru at 2.02–2.14 Å, 3 Ho at 2.43–2.76 Å
B ×1 at 0.0465 0.5526 0.1603; neighbours 1 B at 2.01 Å, 4 Ru at 2.08–2.16 Å, 2 Ho at 2.59–2.65 Å
B ×1 at 0.7892 0.2085 0.3340; neighbours 1 B at 1.73 Å, 4 Ru at 2.05–2.32 Å, 2 Ho at 2.49–2.72 Å
Ru ×1 at 0.9234 0.7224 0.4483; neighbours 2 B at 2.01–2.32 Å, 6 Ru at 2.58–3.10 Å, 4 Ho at 2.67–3.26 Å
Ru ×1 at 0.4927 0.6311 0.5619; neighbours 3 B at 2.11–2.18 Å, 5 Ru at 2.57–3.10 Å, 6 Ho at 2.78–4.21 Å
Ru ×1 at 0.6723 0.3565 0.9070; neighbours 4 B at 2.13–2.31 Å, 6 Ru at 2.59–3.11 Å, 4 Ho at 3.05–3.18 Å
Ru ×1 at 0.4095 0.0530 0.9697; neighbours 4 B at 2.03–2.36 Å, 5 Ru at 2.64–3.09 Å, 5 Ho at 2.83–3.76 Å
Ru ×1 at 0.8374 0.4035 0.1382; neighbours 4 B at 2.09–2.22 Å, 7 Ru at 2.89–3.63 Å, 6 Ho at 2.90–4.17 Å
Ru ×1 at 0.5445 0.6782 0.9359; neighbours 3 B at 2.19–2.23 Å, 6 Ru at 2.59–3.63 Å, 5 Ho at 2.84–4.19 Å
Ru ×1 at 0.8620 0.8063 0.9714; neighbours 4 B at 2.10–2.26 Å, 4 Ru at 2.49–3.12 Å, 6 Ho at 2.78–4.18 Å
Ru ×1 at 0.2754 0.4038 0.0576; neighbours 2 B at 2.09–2.21 Å, 4 Ho at 2.71–3.08 Å, 7 Ru at 2.80–3.56 Å
Ru ×1 at 0.7991 0.0684 0.5563; neighbours 6 B at 2.10–2.63 Å, 5 Ru at 2.72–3.38 Å, 4 Ho at 2.81–3.46 Å
Ru ×1 at 0.2309 0.8580 0.4665; neighbours 3 B at 2.07–2.14 Å, 4 Ru at 2.65–3.38 Å, 7 Ho at 3.00–3.82 Å
Ru ×1 at 0.7571 0.4037 0.6125; neighbours 2 B at 2.17–2.19 Å, 7 Ru at 2.57–3.02 Å, 4 Ho at 2.79–3.83 Å
Ru ×1 at 0.1710 0.5032 0.5381; neighbours 2 B at 2.07–2.14 Å, 6 Ru at 2.58–3.02 Å, 4 Ho at 2.77–3.08 Å
Ru ×1 at 0.5587 0.3488 0.4333; neighbours 4 B at 2.02–2.49 Å, 6 Ru at 2.73–3.07 Å, 5 Ho at 3.08–3.97 Å
Ru ×1 at 0.9920 0.3772 0.3659; neighbours 4 B at 2.16–2.21 Å, 7 Ru at 2.66–3.21 Å, 5 Ho at 3.00–4.18 Å
Ru ×1 at 0.1744 0.7855 0.0210; neighbours 2 B at 2.08–2.25 Å, 5 Ru at 2.49–2.89 Å, 7 Ho at 2.87–4.22 Å
Ru ×1 at 0.9804 0.1132 0.9911; neighbours 2 B at 2.14–2.20 Å, 6 Ru at 2.64–3.56 Å, 6 Ho at 2.69–3.83 Å
Volume 67.0 Å³ per formula unit, formation energy -0.163 eV/atom

---

HoRu3B2
Space group P6/mmm (No. 191), 6 atoms in the conventional cell
Cell: a = 5.453 Å, c = 3.010 Å
Ho ×1 at 0.0000 0.0000 0.0000; neighbours 2 Ho at 3.01 Å, 12 Ru at 3.11 Å, 6 B at 3.15 Å
B ×2 at 0.3333 0.6667 0.0000; neighbours 6 Ru at 2.18 Å, 3 Ho at 3.15 Å
Ru ×3 at 0.5000 0.0000 0.5000; neighbours 4 B at 2.18 Å, 6 Ru at 2.73–3.01 Å, 4 Ho at 3.11 Å
Volume 77.5 Å³ per formula unit, formation energy -0.439 eV/atom
Same arrangement of atoms: PuOs3B2, UIr3B2, SmRh3B2, ThRu3B2

---

Ho5B8Si2
Space group P4/mbm (No. 127), 30 atoms in the conventional cell
Cell: a = 7.157 Å, c = 7.994 Å
Ho ×8 at 0.1818 0.6818 0.2255; neighbours 9 B at 2.61–2.93 Å, 3 Si at 3.00–3.10 Å, 9 Ho at 3.42–4.39 Å
Ho ×2 at 0.5000 0.5000 0.5000; neighbours 2 B at 2.68 Å, 4 Si at 2.87 Å, 8 Ho at 3.42 Å
Si ×4 at 0.6163 0.1163 0.5000; neighbours 1 Si at 2.35 Å, 8 Ho at 2.87–3.10 Å
B ×8 at 0.6726 0.5384 0.0000; neighbours 5 B at 1.74–1.83 Å, 4 Ho at 2.61–2.70 Å
B ×4 at 0.5895 0.0895 0.0000; neighbours 3 B at 1.74–1.81 Å, 6 Ho at 2.73–2.93 Å
B ×4 at 0.5000 0.5000 0.1649; neighbours 4 B at 1.83 Å, 5 Ho at 2.67 Å
Volume 204.7 Å³ per formula unit, formation energy -0.743 eV/atom
Same arrangement of atoms: Sm5B8Si2, Tb5B8Si2, Y5B8Si2, Dy5B8Si2

---

HoWB4
Space group Pbam (No. 55), 24 atoms in the conventional cell
Cell: a = 6.002 Å, b = 11.601 Å, c = 3.584 Å
Ho ×4 at 0.1273 0.6497 0.0000; neighbours 14 B at 2.65–2.80 Å, 4 W at 3.08–3.11 Å, 5 Ho at 3.58–3.80 Å
B ×4 at 0.4762 0.6937 0.5000; neighbours 3 B at 1.78–1.87 Å, 2 W at 2.38 Å, 4 Ho at 2.71–2.80 Å
B ×4 at 0.2879 0.8136 0.5000; neighbours 3 B at 1.79–1.87 Å, 2 W at 2.34 Å, 4 Ho at 2.75–2.79 Å
B ×4 at 0.3668 0.9681 0.5000; neighbours 3 B at 1.76–1.85 Å, 2 W at 2.37 Å, 4 Ho at 2.74–2.77 Å
B ×4 at 0.3850 0.5477 0.5000; neighbours 3 B at 1.77 Å, 4 W at 2.36 Å, 2 Ho at 2.65 Å
W ×4 at 0.1306 0.9154 0.0000; neighbours 10 B at 2.34–2.38 Å, 3 W at 2.51–3.58 Å, 4 Ho at 3.08–3.11 Å
Volume 62.4 Å³ per formula unit, formation energy -0.633 eV/atom

---

LaB5IO11
Space group Pc (No. 7), 72 atoms in the conventional cell
Cell: a = 6.489 Å, b = 15.299 Å, c = 11.298 Å, β = 122.69 °
La ×2 at 0.4677 0.5881 0.2391; neighbours 8 O at 2.25–2.73 Å
La ×2 at 0.6298 0.9103 0.7919; neighbours 9 O at 2.31–2.83 Å
B ×2 at 0.6159 0.7923 0.4087; neighbours 3 O at 1.36–1.39 Å
B ×2 at 0.4575 0.6920 0.6255; neighbours 3 O at 1.35–1.40 Å
B ×2 at 0.1746 0.5931 0.4446; neighbours 4 O at 1.43–1.51 Å
B ×2 at 0.8912 0.8958 0.5749; neighbours 4 O at 1.44–1.52 Å
B ×2 at 0.8796 0.5471 0.2045; neighbours 3 O at 1.35–1.37 Å
B ×2 at 0.1742 0.9696 0.7994; neighbours 3 O at 1.36–1.38 Å
B ×2 at 0.9803 0.4819 0.0507; neighbours 3 O at 1.34–1.39 Å
B ×2 at 0.0639 0.0464 0.9405; neighbours 3 O at 1.35–1.39 Å
B ×2 at 0.4580 0.9192 0.4692; neighbours 4 O at 1.43–1.51 Å
B ×2 at 0.6161 0.5782 0.5500; neighbours 4 O at 1.44–1.51 Å
I ×2 at 0.3712 0.2772 0.3542; neighbours 4 O at 1.78–2.18 Å
I ×2 at 0.2357 0.2020 0.6008; neighbours 3 O at 1.88–2.38 Å
O ×2 at 0.0320 0.5414 0.1558; neighbours 2 B at 1.37–1.39 Å, 1 La at 2.55 Å
O ×2 at 0.9945 0.0068 0.8135; neighbours 2 B at 1.38 Å, 1 La at 2.69 Å
O ×2 at 0.6717 0.4985 0.1473; neighbours 2 B at 1.36–1.51 Å, 1 La at 2.49 Å
O ×2 at 0.4072 0.0008 0.8791; neighbours 2 B at 1.36–1.51 Å, 1 La at 2.55 Å
O ×2 at 0.3729 0.5737 0.4244; neighbours 2 B at 1.45 Å, 1 La at 2.49 Å
O ×2 at 0.6969 0.9216 0.5941; neighbours 2 B at 1.43–1.45 Å, 1 La at 2.50 Å
O ×2 at 0.9335 0.6021 0.3105; neighbours 2 B at 1.35–1.48 Å, 1 La at 2.68 Å
O ×2 at 0.1319 0.9042 0.7078; neighbours 2 B at 1.36–1.48 Å, 1 La at 2.83 Å
O ×2 at 0.1502 0.4849 0.0175; neighbours 2 B at 1.34–1.51 Å, 1 La at 2.73 Å
O ×2 at 0.8914 0.0402 0.9721; neighbours 2 B at 1.35–1.52 Å, 1 La at 2.69 Å
O ×2 at 0.4206 0.8435 0.3847; neighbours 2 B at 1.39–1.44 Å
O ×2 at 0.6541 0.6566 0.6297; neighbours 2 B at 1.36–1.44 Å
O ×2 at 0.7827 0.5710 0.4973; neighbours 2 B at 1.35–1.49 Å, 1 La at 2.51 Å
O ×2 at 0.2931 0.9213 0.5230; neighbours 2 B at 1.35–1.49 Å, 1 La at 2.62 Å
O ×2 at 0.8504 0.8101 0.5143; neighbours 2 B at 1.36–1.44 Å
O ×2 at 0.2241 0.6670 0.5332; neighbours 2 B at 1.35–1.43 Å
O ×2 at 0.5524 0.7285 0.3094; neighbours 1 B at 1.37 Å, 1 La at 2.25 Å, 1 I at 2.38 Å
O ×2 at 0.4933 0.7545 0.7260; neighbours 1 B at 1.40 Å, 1 I at 2.05 Å, 1 La at 2.51 Å
O ×2 at 0.3173 0.6976 0.0256; neighbours 2 I at 1.96–2.18 Å, 1 La at 2.65 Å
O ×2 at 0.5696 0.8112 0.9580; neighbours 1 I at 1.80 Å, 1 La at 2.60 Å
O ×2 at 0.5364 0.6227 0.9013; neighbours 1 I at 1.78 Å
O ×2 at 0.0084 0.8439 0.9217; neighbours 1 I at 1.88 Å, 1 La at 2.31 Å
Volume 236.0 Å³ per formula unit, formation energy -2.452 eV/atom

---

LaB7IO15
Space group P2_1/c (No. 14), 96 atoms in the conventional cell
Cell: a = 7.754 Å, b = 16.781 Å, c = 12.535 Å, β = 127.96 °
La ×4 at 0.3470 0.1787 0.2856; neighbours 9 O at 2.17–2.97 Å
B ×4 at 0.0067 0.0734 0.7520; neighbours 3 O at 1.36–1.37 Å
B ×4 at 0.0847 0.1862 0.8966; neighbours 4 O at 1.42–1.52 Å
B ×4 at 0.7665 0.2061 0.2766; neighbours 4 O at 1.42–1.51 Å
B ×4 at 0.8348 0.1986 0.6417; neighbours 4 O at 1.41–1.49 Å
B ×4 at 0.9428 0.2483 0.0080; neighbours 3 O at 1.36 Å
B ×4 at 0.9172 0.0778 0.2320; neighbours 3 O at 1.34–1.40 Å
B ×4 at 0.4720 0.2640 0.5406; neighbours 3 O at 1.36 Å
I ×4 at 0.3571 0.4282 0.0693; neighbours 1 O at 1.94 Å
O ×4 at 0.8642 0.1323 0.2853; neighbours 2 B at 1.34–1.42 Å
O ×4 at 0.0876 0.2007 0.0114; neighbours 2 B at 1.36–1.44 Å, 1 La at 2.74 Å
O ×4 at 0.6151 0.2243 0.5307; neighbours 2 B at 1.36–1.45 Å, 1 La at 2.55 Å
O ×4 at 0.8796 0.2773 0.2714; neighbours 3 B at 1.49–1.52 Å
O ×4 at 0.5329 0.2065 0.1603; neighbours 2 B at 1.36–1.47 Å, 1 La at 2.75 Å
O ×4 at 0.0710 0.0001 0.7391; neighbours 2 B at 1.34–1.37 Å
O ×4 at 0.8649 0.1159 0.6374; neighbours 2 B at 1.36–1.41 Å
O ×4 at 0.0958 0.1037 0.8764; neighbours 2 B at 1.36–1.42 Å
O ×4 at 0.9892 0.2562 0.1319; neighbours 2 B at 1.37–1.48 Å, 1 La at 2.55 Å
O ×4 at 0.4314 0.0033 0.1151; neighbours 1 O at 1.20 Å
O ×4 at 0.7692 0.2156 0.3934; neighbours 2 B at 1.36–1.46 Å, 1 La at 2.74 Å
O ×4 at 0.3211 0.0926 0.4040; neighbours 1 I at 1.94 Å, 1 La at 2.17 Å
O ×4 at 0.2711 0.2711 0.4180; neighbours 2 B at 1.36–1.48 Å, 1 La at 2.59 Å
O ×4 at 0.3182 0.0345 0.1386; neighbours 1 O at 1.20 Å, 1 La at 2.97 Å
O ×4 at 0.9461 0.1013 0.1370; neighbours 1 B at 1.40 Å, 1 La at 2.77 Å
Volume 321.5 Å³ per formula unit, formation energy -2.294 eV/atom

---

Mg8B5N10I
Space group Imma (No. 74), 96 atoms in the conventional cell
Cell: a = 9.331 Å, b = 13.487 Å, c = 11.147 Å
Mg ×8 at 0.7500 0.6453 0.2500; neighbours 4 N at 2.03–2.06 Å
Mg ×8 at 0.7486 0.5000 0.0000; neighbours 4 N at 2.04–2.14 Å
Mg ×8 at 0.2500 0.4343 0.2500; neighbours 4 N at 2.08–2.10 Å
Mg ×8 at 0.7052 0.7500 0.9744; neighbours 3 N at 2.05–2.07 Å, 1 I at 2.86 Å
B ×8 at 0.0000 0.5445 0.1480; neighbours 2 N at 1.33 Å
B ×4 at 0.5000 0.7500 0.1535; neighbours 2 N at 1.33 Å
B ×8 at 0.5000 0.3862 0.0998; neighbours 2 N at 1.34 Å
I ×4 at 0.0000 0.2500 0.0972; neighbours 2 Mg at 2.86 Å
N ×16 at 0.6435 0.1153 0.0974; neighbours 1 B at 1.34 Å, 3 Mg at 2.07–2.14 Å
N ×16 at 0.1427 0.5433 0.1499; neighbours 1 B at 1.33 Å, 3 Mg at 2.03–2.10 Å
N ×8 at 0.3571 0.7500 0.1504; neighbours 1 B at 1.33 Å, 3 Mg at 2.05 Å
Volume 350.7 Å³ per formula unit, formation energy -1.081 eV/atom